Crystal structure (computed, ±0.03 eV per atom)

ZnCo2P2O10
Space group Fddd (No. 70), 120 atoms in the conventional cell
Cell: a = 6.822 Å, b = 10.784 Å, c = 15.578 Å
Zn ×8; neighbours 4 O at 2.13 Å
Co ×16; neighbours 6 O at 1.76–1.95 Å
P ×16; neighbours 4 O at 1.52–1.55 Å
O ×32; neighbours 1 P at 1.52 Å, 1 Co at 1.89 Å
O ×16; neighbours 2 Co at 1.76 Å
O ×32; neighbours 1 P at 1.55 Å, 1 Co at 1.95 Å, 1 Zn at 2.13 Å
Volume 143.3 Å³ per formula unit, formation energy -25.44 eV per formula unit